## Crystal structures (calculated, machine-learned potential, ±5 kJ/mol per atom)

NaEuAu2
Space group Fm-3m (No. 225), 16 atoms in the conventional cell
Cell: a = 7.241 Å
Na ×4 at 0.0000 0.0000 0.5000; neighbours 8 Au at 3.14 Å, 6 Eu at 3.62 Å
Eu ×4 at 0.5000 0.0000 0.5000; neighbours 8 Au at 3.14 Å, 6 Na at 3.62 Å
Au ×8 at 0.7500 0.7500 0.7500; neighbours 4 Na at 3.14 Å, 4 Eu at 3.14 Å
Volume 94.9 Å³ per formula unit, formation energy -170 kJ/mol

---

Eu4Au2O9
Space group Pbcn (No. 60), 60 atoms in the conventional cell
Cell: a = 11.760 Å, b = 5.960 Å, c = 11.731 Å
O ×8 at 0.8856 0.9359 0.4453; neighbours 1 Au at 1.99 Å, 3 Eu at 2.35–2.37 Å
O ×8 at 0.6630 0.9391 0.3508; neighbours 1 Au at 2.03 Å, 3 Eu at 2.39–2.48 Å
O ×8 at 0.6967 0.6281 0.1587; neighbours 1 Au at 1.97 Å, 3 Eu at 2.33–2.44 Å
O ×8 at 0.9231 0.6129 0.0874; neighbours 1 Au at 2.02 Å, 3 Eu at 2.35–2.53 Å
O ×4 at 0.0000 0.0219 0.2500; neighbours 4 Eu at 2.29 Å
Eu ×8 at 0.5097 0.7418 0.0903; neighbours 7 O at 2.29–2.48 Å
Eu ×8 at 0.8412 0.8014 0.2627; neighbours 7 O at 2.29–2.53 Å
Au ×8 at 0.7709 0.5810 0.0101; neighbours 4 O at 1.97–2.03 Å
Volume 205.6 Å³ per formula unit, formation energy -3502 kJ/mol

## Crystal structure

EuAuP
Space group P6_3/mmc (No. 194), 6 atoms in the conventional cell
Cell: a = 4.284 Å, c = 8.274 Å
Eu ×2 at 0.0000 0.0000 0.5000; neighbours 6 Au at 3.22 Å, 6 P at 3.22 Å, 8 Eu at 4.14–4.28 Å
P ×2 at 0.6667 0.3333 0.7500; neighbours 3 Au at 2.47 Å, 6 Eu at 3.22 Å
Au ×2 at 0.3333 0.6667 0.7500; neighbours 3 P at 2.47 Å, 6 Eu at 3.22 Å
Volume 65.7 Å³ per formula unit, formation energy -281 kJ/mol
Same arrangement of atoms: SrAuAs, BaAgBi, CaZnGe, BaCuBi